# Lowest-energy products of mixtures of solids, 0 K (computed)

ErI3 + RbI: no products of lower energy found

EuBr3 + TbBr3: no products of lower energy found

BaSe + Ho: no products of lower energy found

NdBr3 + 2 KBr = K2NdBr5
Formation energies (eV): NdBr3 -8.72; KBr -4.01; K2NdBr5 -17.09.
ΔE = 1×(-17.09) − 1×(-8.72) − 2×(-4.01) = -0.35 ± 0.06 eV

* * *

ErI3 + GeI2: no products of lower energy found
TiBr4 + Ru: no products of lower energy found
PtI2 + 2 Li ⟶ Pt + 2 LiI   -122 ± 2 kcal/mol
Tc2O7 + Sc2O3: no products of lower energy found
BeSe + Na2Se: no products of lower energy found
GaI3 + Pm ⟶ Ga + PmI3   -90 ± 2 kcal/mol
28 TlI3 + 21 Sn ⟶ 7 SnI4 + 6 Tl4SnI6 + 4 TlSn2I5   -827 ± 18 kcal/mol
GaI3 + AsI3: no products of lower energy found

* * *

# Crystal structure (±5 kJ/mol per atom)

### Er2Ni2In
Space group Cmmm (No. 65), 10 atoms in the conventional cell
Cell: a = 3.915 Å, b = 13.943 Å, c = 3.580 Å
Er ×4 at 0.0000 0.1380 0.5000; neighbours 6 Ni at 2.78–2.91 Å, 4 In at 3.28 Å, 7 Er at 3.58–3.92 Å
In ×2 at 0.5000 0.0000 0.0000; neighbours 2 Ni at 2.75 Å, 8 Er at 3.28 Å
Ni ×4 at 0.0000 0.3027 0.0000; neighbours 2 Ni at 2.45 Å, 1 In at 2.75 Å, 6 Er at 2.78–2.91 Å
Volume 97.7 Å³ per formula unit, formation energy -281 kJ/mol

* * *

# Er2JIn (Fm-3m), J = Zn, Cd and Hg (±0.05 eV/atom)

compound,a (Å),volume per formula unit (Å³),energy of formation (eV/atom)
Er2ZnIn,7.212,93.8,-0.481
Er2CdIn,7.346,99.1,-0.492
Er2HgIn,7.327,98.3,-0.602